Relaxed crystal structures (calculated, machine-learned potential, ±0.03 eV per atom)

Na2SnO2
Space group Pbcn (No. 60), 40 atoms in the conventional cell
Cell: a = 16.718 Å, b = 6.762 Å, c = 5.728 Å
Na ×4; neighbours 6 O at 2.32–2.70 Å
Na ×4; neighbours 6 O at 2.37–2.67 Å
Na ×8; neighbours 3 O at 2.27–2.35 Å
Sn ×8; neighbours 3 O at 2.00–2.11 Å
O ×8; neighbours 1 Sn at 2.00 Å, 5 Na at 2.27–2.56 Å
O ×8; neighbours 2 Sn at 2.10 Å, 4 Na at 2.35–2.70 Å
Volume 80.9 Å³ per formula unit, formation energy -8.28 eV per formula unit

Na2SnO3
Space group Fddd (No. 70), 96 atoms in the conventional cell
Cell: a = 6.512 Å, b = 9.101 Å, c = 18.946 Å
Na ×16; neighbours 6 O at 2.29–2.40 Å
Na ×16; neighbours 6 O at 2.31–2.48 Å
Sn ×16; neighbours 6 O at 2.08 Å
O ×32; neighbours 2 Sn at 2.08 Å, 4 Na at 2.31–2.48 Å
O ×16; neighbours 2 Sn at 2.09 Å, 4 Na at 2.29–2.41 Å
Volume 70.2 Å³ per formula unit, formation energy -12.12 eV per formula unit

Na8SnO6
Space group P6_3cm (No. 185), 30 atoms in the conventional cell
Cell: a = 6.397 Å, c = 12.663 Å
Na ×6; neighbours 4 O at 2.31–2.42 Å
Na ×6; neighbours 4 O at 2.29–2.58 Å
Na ×4; neighbours 4 O at 2.34–2.40 Å
Sn ×2; neighbours 4 O at 1.95–1.99 Å
O ×6; neighbours 1 Sn at 1.95 Å, 4 Na at 2.31–2.34 Å
O ×4; neighbours 7 Na at 2.29–2.40 Å
O ×2; neighbours 1 Sn at 1.99 Å, 6 Na at 2.42–2.58 Å
Volume 224.4 Å³ per formula unit, formation energy -24.66 eV per formula unit
Same arrangement of atoms: Li8TiS6, Li8TiO6, Li8SiO6, Na8CoO6